## Mixtures of solids and their lowest-energy products at 0 K (calculated)

2 CrCl3 + 3 Mg = 2 Cr + 3 MgCl2   -824 ± 20 kJ/mol
3 SnTe + 4 In = 3 Sn + In4Te3   -65 ± 40 kJ/mol


## CrCl3 polymorphs (±3 kJ/mol)

a) R-3, 87.7 Å³ per formula unit, relative energy 0.0 kJ/mol; a = 5.943 Å, c = 17.196 Å
   Cr: 6 Cl at 2.34 Å
   Cl: 2 Cr at 2.34 Å

b) P1, 101.9 Å³ per formula unit, relative energy 88.8 kJ/mol; a = 7.650 Å, b = 7.833 Å, c = 11.378 Å, α = 108.0 °, β = 107.5 °, γ = 92.4 °
   Cr: 4 to 6 Cl at 2.13–2.45 Å
   Cl: 1 to 2 Cr at 2.13–2.45 Å

c) P3_212, 94.8 Å³ per formula unit, relative energy 5.1 kJ/mol; a = 5.936 Å, c = 18.651 Å
   Cr: 6 Cl at 2.34 Å
   Cl: 2 Cr at 2.34 Å

d) P1, 100.4 Å³ per formula unit, relative energy 91.1 kJ/mol; a = 7.597 Å, b = 7.661 Å, c = 11.584 Å, α = 105.3 °, β = 105.5 °, γ = 100.7 °
   Cr: 4 to 6 Cl at 2.11–2.38 Å
   Cl: 1 to 2 Cr at 2.11–2.38 Å

e) C2/m, 87.9 Å³ per formula unit, relative energy 0.3 kJ/mol; a = 5.942 Å, b = 10.286 Å, c = 6.056 Å, β = 108.3 °
   Cr: 6 Cl at 2.34 Å
   Cl: 2 Cr at 2.34 Å


## KCrCl3 polymorphs

1) Pm-3m, 119.4 Å³ per formula unit, energy above the lowest 17.0 kJ/mol
   K: 12 Cl at 3.48 Å
   Cr: 6 Cl at 2.46 Å
   Cl: 2 Cr at 2.46 Å, 4 K at 3.48 Å

2) P-1, 120.4 Å³ per formula unit, energy above the lowest 0.0 kJ/mol
   K: 10 Cl at 3.16–3.89 Å
   Cr: 6 Cl at 2.37–2.79 Å
   Cr: 6 Cl at 2.39–2.72 Å
   Cl: 2 Cr at 2.39–2.79 Å, 4 K at 3.38–3.44 Å
   Cl: 2 Cr at 2.42–2.43 Å, 2 K at 3.17–3.19 Å
   Cl: 2 Cr at 2.37–2.72 Å, 4 K at 3.16–3.89 Å

3) C2/m, 120.3 Å³ per formula unit, energy above the lowest 0.0 kJ/mol
   K: 10 Cl at 3.16–3.89 Å
   Cr: 6 Cl at 2.37–2.79 Å
   Cr: 6 Cl at 2.39–2.71 Å
   Cl: 2 Cr at 2.39–2.79 Å, 4 K at 3.40–3.43 Å
   Cl: 2 Cr at 2.37–2.71 Å, 4 K at 3.16–3.89 Å
   Cl: 2 Cr at 2.42–2.43 Å, 2 K at 3.17 Å